Relaxed crystal structures (calculated, ±0.7 kcal/mol per atom)

Ni3OF5
Space group C2/m (No. 12), 36 atoms in the conventional cell
Cell: a = 8.973 Å, b = 6.397 Å, c = 7.258 Å, β = 112.40 °
Ni ×4; neighbours 2 O at 1.91 Å, 4 F at 2.01 Å
Ni ×4; neighbours 6 F at 1.96–2.00 Å
Ni ×2; neighbours 6 F at 1.99 Å
Ni ×2; neighbours 2 O at 1.92 Å, 4 F at 1.99 Å
O ×4; neighbours 3 Ni at 1.91 Å
F ×8; neighbours 3 Ni at 1.96–2.02 Å
F ×4; neighbours 3 Ni at 1.99–2.01 Å
F ×4; neighbours 3 Ni at 2.00 Å
F ×4; neighbours 3 Ni at 1.99 Å
Volume 96.3 Å³ per formula unit, formation energy -403 kcal/mol

---

Ni3OF5
Space group P2/m (No. 10), 18 atoms in the conventional cell
Cell: a = 4.611 Å, b = 3.040 Å, c = 13.849 Å, β = 91.25 °
Ni ×1; neighbours 6 F at 1.98–2.00 Å
Ni ×2; neighbours 1 O at 1.87 Å, 5 F at 2.00 Å
Ni ×2; neighbours 2 O at 1.92 Å, 4 F at 2.00–2.04 Å
Ni ×1; neighbours 6 F at 1.99 Å
O ×2; neighbours 3 Ni at 1.87–1.92 Å
F ×2; neighbours 3 Ni at 2.00 Å
F ×2; neighbours 3 Ni at 1.99 Å
F ×2; neighbours 3 Ni at 2.00 Å
F ×2; neighbours 3 Ni at 1.98–2.04 Å
F ×2; neighbours 3 Ni at 1.99 Å
Volume 97.0 Å³ per formula unit, formation energy -403 kcal/mol

---

Ni6OF11
Space group P1 (No. 1), 18 atoms in the conventional cell
Cell: a = 4.625 Å, b = 5.545 Å, c = 7.667 Å, α = 86.38 °, β = 89.63 °, γ = 89.51 °
Ni ×1; neighbours 1 O at 1.90 Å, 5 F at 2.00–2.03 Å
Ni ×1; neighbours 6 F at 1.98–2.00 Å
Ni ×1; neighbours 6 F at 1.97–2.01 Å
Ni ×1; neighbours 6 F at 1.99–2.01 Å
Ni ×1; neighbours 1 O at 1.92 Å, 5 F at 1.99–2.03 Å
Ni ×1; neighbours 1 O at 1.93 Å, 5 F at 1.99–2.04 Å
O ×1; neighbours 3 Ni at 1.90–1.93 Å
F ×1; neighbours 3 Ni at 1.97–2.00 Å
F ×1; neighbours 3 Ni at 1.99 Å
F ×1; neighbours 3 Ni at 2.00 Å
F ×1; neighbours 3 Ni at 1.99 Å
F ×1; neighbours 3 Ni at 2.00 Å
F ×1; neighbours 3 Ni at 1.99 Å
F ×1; neighbours 3 Ni at 2.00 Å
F ×1; neighbours 3 Ni at 2.00 Å
F ×1; neighbours 3 Ni at 1.97–2.01 Å
F ×1; neighbours 3 Ni at 1.98–2.03 Å
F ×1; neighbours 3 Ni at 2.01–2.04 Å
Volume 196.2 Å³ per formula unit, formation energy -876 kcal/mol

---

NiOF
Space group P4/mmm (No. 123), 3 atoms in the conventional cell
Cell: a = 2.763 Å, c = 3.752 Å
Ni ×1; neighbours 2 F at 1.88 Å, 4 O at 1.95 Å
O ×1; neighbours 4 Ni at 1.95 Å
F ×1; neighbours 2 Ni at 1.88 Å
Volume 28.6 Å³ per formula unit, formation energy -78 kcal/mol
Same arrangement of atoms: LiPdH